Crystal structures (computed, machine-learned potential, ±0.05 eV/atom)

### Mg6FeC
Space group Amm2 (No. 38), 16 atoms in the conventional cell
Cell: a = 3.103 Å, b = 9.362 Å, c = 10.186 Å
Mg ×4 at 0.0000 0.1635 0.1223
Mg ×2 at 0.0000 0.5000 0.3428
Mg ×4 at 0.5000 0.2731 0.8767
Mg ×2 at 0.5000 0.5000 0.0822
Fe ×2 at 0.0000 0.5000 0.8361
C ×2 at 0.5000 0.5000 0.7409
Volume 148.0 Å³ per formula unit, formation energy 0.192 eV/atom

### Mg6FeC
Space group Amm2 (No. 38), 16 atoms in the conventional cell
Cell: a = 3.674 Å, b = 8.314 Å, c = 9.395 Å
Mg ×4 at 0.0000 0.2524 0.6432
Mg ×4 at 0.5000 0.1781 0.3837
Mg ×2 at 0.5000 0.0000 0.6948
Mg ×2 at 0.5000 0.0000 0.1060
Fe ×2 at 0.0000 0.0000 0.8954
C ×2 at 0.0000 0.0000 0.2498
Volume 143.5 Å³ per formula unit, formation energy 0.415 eV/atom

### Mg14FeCO16
Space group P4mm (No. 99), 32 atoms in the conventional cell
Cell: a = 8.521 Å, c = 4.143 Å
Mg ×2 at 0.0000 0.5000 0.0028
Mg ×4 at 0.0000 0.2494 0.5019
Mg ×4 at 0.5000 0.2363 0.5049
Mg ×4 at 0.2537 0.2537 0.0015
Fe ×1 at 0.0000 0.0000 0.0020
C ×1 at 0.5000 0.5000 0.0689
O ×4 at 0.2516 0.0000 0.0020
O ×4 at 0.2352 0.5000 0.0016
O ×4 at 0.2538 0.2538 0.5020
O ×1 at 0.0000 0.0000 0.5020
O ×2 at 0.0000 0.5000 0.5024
O ×1 at 0.5000 0.5000 0.3610
Volume 300.8 Å³ per formula unit, formation energy -2.741 eV/atom
Same arrangement of atoms: Mg14VCO16, Mg14CoCO16, CaMg14CO16, Mg14CdCO16

Crystal structures (±0.05 eV per atom)

Mg6FeCO8
Space group Amm2 (No. 38), 32 atoms in the conventional cell
Cell: a = 8.856 Å, b = 5.889 Å, c = 5.850 Å
Mg ×2; neighbours 6 O at 2.07–2.30 Å
Mg ×2; neighbours 6 O at 2.11–2.22 Å
Mg ×8; neighbours 6 O at 2.08–2.35 Å
Fe ×2; neighbours 6 O at 2.03–2.08 Å
C ×2; neighbours 2 O at 1.35 Å
O ×4; neighbours 1 Fe at 2.03 Å, 4 Mg at 2.08 Å
O ×4; neighbours 6 Mg at 2.08–2.30 Å
O ×4; neighbours 4 Mg at 2.07–2.14 Å, 2 Fe at 2.08 Å
O ×4; neighbours 1 C at 1.35 Å, 4 Mg at 2.11–2.35 Å
Volume 152.6 Å³ per formula unit, formation energy −38.72 eV per formula unit

---

MgFeC2O6
Space group R-3 (No. 148), 30 atoms in the conventional cell
Cell: a = 4.643 Å, c = 15.052 Å
Mg ×3; neighbours 6 O at 2.08 Å
Fe ×3; neighbours 6 O at 2.14 Å
C ×6; neighbours 3 O at 1.28 Å
O ×18; neighbours 1 C at 1.28 Å, 1 Mg at 2.08 Å, 1 Fe at 2.14 Å
Volume 93.6 Å³ per formula unit, formation energy −19.60 eV per formula unit

---

Mn4FeC2
Space group C2 (No. 5), 28 atoms in the conventional cell
Cell: a = 11.591 Å, b = 4.519 Å, c = 5.043 Å, β = 97.61 °
Mn ×4; neighbours 3 C at 1.99–2.20 Å, 4 Fe at 2.46–3.60 Å, 10 Mn at 2.48–3.66 Å
Mn ×2; neighbours 4 C at 2.04 Å, 2 Fe at 2.48 Å, 16 Mn at 2.57–3.73 Å
Mn ×2; neighbours 4 C at 2.04 Å, 14 Mn at 2.50–3.73 Å, 4 Fe at 3.58–3.64 Å
Mn ×4; neighbours 3 C at 2.01–2.65 Å, 11 Mn at 2.53–3.73 Å, 3 Fe at 2.57–2.76 Å
Mn ×4; neighbours 3 C at 2.00–2.66 Å, 2 Fe at 2.53–2.68 Å, 12 Mn at 2.56–3.73 Å
Fe ×4; neighbours 3 C at 1.96–2.24 Å, 12 Mn at 2.46–3.64 Å, 2 Fe at 2.48 Å
C ×4; neighbours 2 Fe at 1.96–2.24 Å, 6 Mn at 1.99–2.65 Å
C ×4; neighbours 1 Fe at 1.98 Å, 7 Mn at 1.99–2.66 Å
Volume 65.5 Å³ per formula unit, formation energy −0.12 eV per formula unit

---

Mn5Fe5C4
Space group P1 (No. 1), 14 atoms in the conventional cell
Cell: a = 4.543 Å, b = 5.010 Å, c = 6.197 Å, α = 96.97 °, β = 111.50 °, γ = 90.08 °
Mn ×1; neighbours 3 C at 2.00–2.21 Å, 8 Mn at 2.47–3.67 Å, 7 Fe at 2.49–2.76 Å
Mn ×1; neighbours 3 C at 2.00–2.21 Å, 7 Fe at 2.46–3.58 Å, 7 Mn at 2.48–3.63 Å
Mn ×1; neighbours 3 C at 2.00–2.22 Å, 8 Mn at 2.47–3.67 Å, 7 Fe at 2.53–2.78 Å
Mn ×1; neighbours 4 C at 2.02–2.04 Å, 7 Fe at 2.47–2.67 Å, 7 Mn at 2.49–3.63 Å
Mn ×1; neighbours 4 C at 2.02–2.04 Å, 6 Mn at 2.48–3.63 Å, 8 Fe at 2.57–3.62 Å
Fe ×1; neighbours 3 C at 1.97–2.61 Å, 6 Mn at 2.53–2.68 Å, 6 Fe at 2.59–2.77 Å
Fe ×1; neighbours 3 C at 1.97–2.63 Å, 7 Mn at 2.53–2.76 Å, 5 Fe at 2.55–2.62 Å
Fe ×1; neighbours 3 C at 1.96–2.61 Å, 5 Fe at 2.53–2.62 Å, 7 Mn at 2.56–2.79 Å
Fe ×1; neighbours 3 C at 1.97–2.61 Å, 7 Mn at 2.52–2.78 Å, 5 Fe at 2.60–2.69 Å
Fe ×1; neighbours 3 C at 1.98–2.23 Å, 9 Mn at 2.46–3.62 Å, 5 Fe at 2.53–2.77 Å
C ×1; neighbours 4 Fe at 1.97–2.63 Å, 4 Mn at 2.00–2.21 Å
C ×1; neighbours 4 Fe at 1.96–2.61 Å, 4 Mn at 2.00–2.04 Å
C ×1; neighbours 3 Fe at 1.97–2.61 Å, 5 Mn at 2.01–2.22 Å
C ×1; neighbours 4 Fe at 1.97–2.61 Å, 4 Mn at 2.01–2.21 Å
Volume 130.1 Å³ per formula unit, formation energy 0.59 eV per formula unit

---

Mn2FeC6N6O8
Space group Pc (No. 7), 46 atoms in the conventional cell
Cell: a = 7.047 Å, b = 11.669 Å, c = 10.088 Å, β = 124.12 °
Mn ×2; neighbours 3 O at 1.59–1.77 Å, 3 N at 2.01–2.12 Å, 1 Mn at 2.71 Å
Mn ×2; neighbours 3 O at 1.60–1.80 Å, 3 N at 2.00–2.12 Å, 1 Mn at 2.71 Å
Fe ×2; neighbours 6 C at 1.92 Å
C ×2; neighbours 1 N at 1.16 Å, 1 Fe at 1.92 Å
C ×2; neighbours 1 N at 1.16 Å, 1 Fe at 1.92 Å
C ×2; neighbours 1 N at 1.16 Å, 1 Fe at 1.93 Å
C ×2; neighbours 1 N at 1.16 Å, 1 Fe at 1.93 Å
C ×2; neighbours 1 N at 1.16 Å, 1 Fe at 1.93 Å
C ×2; neighbours 1 N at 1.16 Å, 1 Fe at 1.93 Å
N ×2; neighbours 1 C at 1.16 Å, 1 Mn at 2.01 Å
N ×2; neighbours 1 C at 1.16 Å, 1 Mn at 2.00 Å
N ×2; neighbours 1 C at 1.16 Å, 1 Mn at 2.00 Å
N ×2; neighbours 1 C at 1.16 Å, 1 Mn at 2.01 Å
N ×2; neighbours 1 C at 1.16 Å, 1 Mn at 2.12 Å
N ×2; neighbours 1 C at 1.16 Å, 1 Mn at 2.12 Å
O ×2; neighbours 1 Mn at 1.59 Å
O ×2; neighbours 1 Mn at 1.60 Å
O ×2; neighbours 2 Mn at 1.77–1.80 Å
O ×2; neighbours 2 Mn at 1.77–1.80 Å
O ×2; neighbours 1 O at 1.21 Å
O ×2; neighbours 1 O at 1.21 Å
O ×2; neighbours 1 O at 1.21 Å
O ×2; neighbours 1 O at 1.21 Å
Volume 343.4 Å³ per formula unit, formation energy 1.77 eV per formula unit

---

MnFeC5N6O
Space group Pnma (No. 62), 56 atoms in the conventional cell
Cell: a = 13.725 Å, b = 7.420 Å, c = 10.727 Å
Mn ×4; neighbours 5 N at 2.11–2.17 Å
Fe ×4; neighbours 1 N at 1.66 Å, 5 C at 1.93 Å
C ×8; neighbours 1 N at 1.16 Å, 1 Fe at 1.93 Å
C ×8; neighbours 1 N at 1.16 Å, 1 Fe at 1.93 Å
C ×4; neighbours 1 N at 1.16 Å, 1 Fe at 1.93 Å
N ×8; neighbours 1 C at 1.16 Å, 1 Mn at 2.17 Å
N ×4; neighbours 1 C at 1.16 Å, 1 Mn at 2.11 Å
N ×8; neighbours 1 C at 1.16 Å, 1 Mn at 2.17 Å
N ×4; neighbours 1 O at 1.13 Å, 1 Fe at 1.66 Å
O ×4; neighbours 1 N at 1.13 Å
Volume 273.1 Å³ per formula unit, formation energy 2.36 eV per formula unit

---

Mn2Fe3Sn2C19O19
Space group P2_1/c (No. 14), 180 atoms in the conventional cell
Cell: a = 9.291 Å, b = 11.185 Å, c = 27.624 Å, β = 103.19 °
Mn ×4; neighbours 5 C at 1.85–1.87 Å, 1 Sn at 2.62 Å
Mn ×4; neighbours 5 C at 1.83–1.87 Å, 1 Sn at 2.58 Å
Fe ×4; neighbours 3 C at 1.77 Å, 2 Sn at 2.51–2.52 Å, 2 Fe at 2.74–2.87 Å
Fe ×4; neighbours 3 C at 1.78 Å, 2 Sn at 2.48–2.52 Å, 2 Fe at 2.75–2.87 Å
Fe ×4; neighbours 3 C at 1.78 Å, 2 Sn at 2.55–2.58 Å, 2 Fe at 2.74 Å
Sn ×4; neighbours 3 Fe at 2.48–2.58 Å, 1 Mn at 2.58 Å
Sn ×4; neighbours 3 Fe at 2.52–2.55 Å, 1 Mn at 2.62 Å
C ×4; neighbours 1 O at 1.15 Å, 1 Fe at 1.77 Å
C ×4; neighbours 1 O at 1.14 Å, 1 Mn at 1.86 Å
C ×4; neighbours 1 O at 1.15 Å, 1 Fe at 1.78 Å
C ×4; neighbours 1 O at 1.15 Å, 1 Fe at 1.78 Å
C ×4; neighbours 1 O at 1.14 Å, 1 Mn at 1.87 Å
C ×4; neighbours 1 O at 1.14 Å, 1 Mn at 1.86 Å
C ×4; neighbours 1 O at 1.15 Å, 1 Fe at 1.78 Å
C ×4; neighbours 1 O at 1.14 Å, 1 Mn at 1.83 Å
C ×4; neighbours 1 O at 1.15 Å, 1 Fe at 1.78 Å
C ×4; neighbours 1 O at 1.14 Å, 1 Mn at 1.86 Å
C ×4; neighbours 1 O at 1.16 Å, 1 Fe at 1.78 Å
C ×4; neighbours 1 O at 1.15 Å, 1 Fe at 1.78 Å
C ×4; neighbours 1 O at 1.16 Å, 1 Fe at 1.77 Å
C ×4; neighbours 1 O at 1.13 Å, 1 Mn at 1.87 Å
C ×4; neighbours 1 O at 1.14 Å, 1 Mn at 1.87 Å
C ×4; neighbours 1 O at 1.14 Å, 1 Mn at 1.86 Å
C ×4; neighbours 1 O at 1.15 Å, 1 Fe at 1.78 Å
C ×4; neighbours 1 O at 1.14 Å, 1 Mn at 1.85 Å
C ×4; neighbours 1 O at 1.13 Å, 1 Mn at 1.87 Å
O ×4; neighbours 1 C at 1.13 Å
O ×4; neighbours 1 C at 1.15 Å
O ×4; neighbours 1 C at 1.14 Å
O ×4; neighbours 1 C at 1.16 Å
O ×4; neighbours 1 C at 1.15 Å
O ×4; neighbours 1 C at 1.15 Å
O ×4; neighbours 1 C at 1.15 Å
O ×4; neighbours 1 C at 1.15 Å
O ×4; neighbours 1 C at 1.15 Å
O ×4; neighbours 1 C at 1.16 Å
O ×4; neighbours 1 C at 1.14 Å
O ×4; neighbours 1 C at 1.14 Å
O ×4; neighbours 1 C at 1.14 Å
O ×4; neighbours 1 C at 1.14 Å
O ×4; neighbours 1 C at 1.15 Å
O ×4; neighbours 1 C at 1.14 Å
O ×4; neighbours 1 C at 1.14 Å
O ×4; neighbours 1 C at 1.14 Å
O ×4; neighbours 1 C at 1.13 Å
Volume 698.7 Å³ per formula unit, formation energy −33.66 eV per formula unit

---

Mn3Fe2SiC
Space group Cmcm (No. 63), 56 atoms in the conventional cell
Cell: a = 10.041 Å, b = 7.924 Å, c = 7.483 Å
Mn ×4; neighbours 2 C at 2.22 Å, 6 Fe at 2.52–2.87 Å, 2 Si at 2.57 Å, 5 Mn at 2.57–3.20 Å
Mn ×16; neighbours 1 C at 2.03 Å, 7 Mn at 2.57–2.97 Å, 3 Si at 2.58–2.71 Å, 4 Fe at 2.63–2.72 Å
Mn ×4; neighbours 2 Fe at 2.48 Å, 2 Si at 2.52 Å, 2 C at 2.61 Å, 9 Mn at 2.64–3.20 Å
Fe ×8; neighbours 2 C at 1.99 Å, 2 Si at 2.28–2.42 Å, 5 Fe at 2.37–3.44 Å, 6 Mn at 2.48–2.87 Å
Fe ×8; neighbours 2 C at 1.99 Å, 2 Si at 2.33 Å, 5 Fe at 2.37–3.44 Å, 6 Mn at 2.52–2.72 Å
Si ×8; neighbours 4 Fe at 2.28–2.42 Å, 8 Mn at 2.52–2.71 Å
C ×8; neighbours 4 Fe at 1.99 Å, 4 Mn at 2.03–2.61 Å
Volume 74.4 Å³ per formula unit, formation energy −1.00 eV per formula unit